Relaxed crystal structures (calculated, from a machine-learned potential, ±5 kJ/mol per atom)

Mg5Pt10Si16
Space group F-43m (No. 216), 124 atoms in the conventional cell
Cell: a = 12.533 Å
Mg ×16 at 0.5950 0.0950 0.9050; neighbours 6 Pt at 2.78–2.92 Å, 3 Mg at 3.37 Å
Mg ×4 at 0.7500 0.7500 0.7500; neighbours 10 Pt at 2.75–3.34 Å
Si ×48 at 0.2059 0.0662 0.9338; neighbours 3 Si at 2.35–2.48 Å, 3 Pt at 2.37–2.59 Å
Si ×16 at 0.1769 0.8231 0.8231; neighbours 3 Pt at 2.39 Å, 3 Si at 2.59 Å
Pt ×16 at 0.8768 0.8768 0.6232; neighbours 3 Si at 2.37 Å, 4 Mg at 2.75–2.78 Å, 3 Pt at 2.85 Å
Pt ×24 at 0.2500 0.9833 0.7500; neighbours 6 Si at 2.39–2.59 Å, 2 Pt at 2.85 Å, 3 Mg at 2.92–3.34 Å
Volume 492.2 Å³ per formula unit, formation energy −1669 kJ/mol

Ir2ZnSi
Space group Fm-3m (No. 225), 16 atoms in the conventional cell
Cell: a = 5.927 Å
Zn ×4 at 0.5000 0.0000 0.0000; neighbours 8 Ir at 2.57 Å
Si ×4 at 0.5000 0.0000 0.5000; neighbours 8 Ir at 2.57 Å
Ir ×8 at 0.2500 0.7500 0.7500; neighbours 4 Si at 2.57 Å, 4 Zn at 2.57 Å, 6 Ir at 2.96 Å
Volume 52.0 Å³ per formula unit, formation energy −156 kJ/mol
Same arrangement of atoms: Er2PtCu, NaBa2Sn, LiAc2Sn, Ba2PdAg

DyPtBi
Space group F-43m (No. 216), 12 atoms in the conventional cell
Cell: a = 6.624 Å
Dy ×4 at 0.7500 0.7500 0.7500; neighbours 4 Pt at 2.87 Å, 6 Bi at 3.31 Å, 12 Dy at 4.68 Å
Bi ×4 at 0.2500 0.7500 0.7500; neighbours 4 Pt at 2.87 Å, 6 Dy at 3.31 Å
Pt ×4 at 0.5000 0.5000 0.0000; neighbours 4 Bi at 2.87 Å, 4 Dy at 2.87 Å
Volume 72.6 Å³ per formula unit, formation energy −315 kJ/mol
Same arrangement of atoms: TmNiSb, YbNiSb, ZrFeSb, ZrCoBi

SrOsO2
Space group I4_1/amd (No. 141), 32 atoms in the conventional cell, origin choice 2
Cell: a = 6.178 Å, c = 12.172 Å
Sr ×8 at 0.0000 0.5000 0.0000; neighbours 6 O at 2.47 Å
Os ×8 at 0.5000 0.0000 0.0000; neighbours 4 O at 2.06 Å
O ×16 at 0.7014 0.7500 0.0471; neighbours 2 Os at 2.06 Å, 3 Sr at 2.47 Å
Volume 58.1 Å³ per formula unit, formation energy −507 kJ/mol
Same arrangement of atoms: HoCrO2, CeVO2

KZnSb
Space group P6_3/mmc (No. 194), 6 atoms in the conventional cell
Cell: a = 4.509 Å, c = 10.340 Å
K ×2 at 0.0000 0.0000 0.0000; neighbours 6 Zn at 3.67 Å, 6 Sb at 3.67 Å, 6 K at 4.51 Å
Zn ×2 at 0.3333 0.6667 0.7500; neighbours 3 Sb at 2.60 Å, 6 K at 3.67 Å
Sb ×2 at 0.3333 0.6667 0.2500; neighbours 3 Zn at 2.60 Å, 6 K at 3.67 Å
Volume 91.0 Å³ per formula unit, formation energy −141 kJ/mol

Ba4HoRu3O12
Space group R-3m (No. 166), 60 atoms in the conventional cell
Cell: a = 5.838 Å, c = 29.044 Å
Ba ×6 at 0.6667 0.3333 0.0480; neighbours 12 O at 2.85–3.11 Å
Ba ×6 at 0.0000 0.0000 0.1293; neighbours 12 O at 2.93–3.05 Å
Ho ×3 at 0.0000 0.0000 0.0000; neighbours 6 O at 2.18 Å
Ru ×6 at 0.3333 0.6667 0.0803; neighbours 6 O at 1.92–2.02 Å, 1 Ru at 2.51 Å
Ru ×3 at 0.3333 0.6667 0.1667; neighbours 6 O at 2.00 Å, 2 Ru at 2.51 Å
O ×18 at 0.1755 0.3509 0.0438; neighbours 1 Ru at 1.92 Å, 1 Ho at 2.18 Å, 4 Ba at 2.92–3.11 Å
O ×18 at 0.4890 0.5110 0.1240; neighbours 2 Ru at 2.00–2.02 Å, 4 Ba at 2.85–2.94 Å
Volume 285.8 Å³ per formula unit, formation energy −4563 kJ/mol
Same arrangement of atoms: Ba4ErRu3O12, Ba4TbRu3O12, Ba4NdMn3O12, Ba4CeMn3O12

Li5FeO4
Space group P2_1/c (No. 14), 40 atoms in the conventional cell
Cell: a = 8.381 Å, b = 9.466 Å, c = 5.160 Å, β = 106.01 °
Li ×4 at 0.5502 0.0348 0.2921; neighbours 4 O at 1.95–2.13 Å
Li ×4 at 0.3657 0.8119 0.1497; neighbours 4 O at 1.96–2.17 Å
Li ×4 at 0.3320 0.3166 0.9809; neighbours 3 O at 1.88–1.90 Å
Li ×4 at 0.1541 0.9155 0.4125; neighbours 3 O at 1.84–1.90 Å
Li ×4 at 0.9695 0.1924 0.1412; neighbours 3 O at 1.86–1.98 Å
Fe ×4 at 0.2359 0.4549 0.4413; neighbours 4 O at 1.83–1.92 Å
O ×4 at 0.4050 0.3503 0.3542; neighbours 4 Li at 1.88–1.98 Å, 1 Fe at 1.88 Å
O ×4 at 0.2397 0.6371 0.2802; neighbours 5 Li at 1.90–2.17 Å, 1 Fe at 1.92 Å
O ×4 at 0.3239 0.0039 0.3126; neighbours 5 Li at 1.84–2.07 Å, 1 Fe at 1.89 Å
O ×4 at 0.0401 0.3569 0.3373; neighbours 1 Fe at 1.83 Å, 3 Li at 1.86–1.88 Å
Volume 98.4 Å³ per formula unit, formation energy −1903 kJ/mol

LiMnP3O9
Space group P2_12_12_1 (No. 19), 56 atoms in the conventional cell
Cell: a = 8.481 Å, b = 8.526 Å, c = 8.759 Å
Li ×4 at 0.8682 0.6468 0.3381; neighbours 6 O at 2.05–2.22 Å
Mn ×4 at 0.6516 0.6297 0.6100; neighbours 6 O at 2.12–2.24 Å
P ×4 at 0.8040 0.6898 0.9385; neighbours 4 O at 1.48–1.60 Å
P ×4 at 0.0311 0.6773 0.6842; neighbours 4 O at 1.48–1.59 Å
P ×4 at 0.1916 0.5265 0.1899; neighbours 4 O at 1.48–1.61 Å
O ×4 at 0.9625 0.7266 0.8457; neighbours 2 P at 1.59–1.60 Å
O ×4 at 0.6342 0.6946 0.3741; neighbours 1 P at 1.49 Å, 1 Li at 2.05 Å, 1 Mn at 2.14 Å
O ×4 at 0.8472 0.6322 0.0927; neighbours 1 P at 1.48 Å, 1 Li at 2.16 Å, 1 Mn at 2.24 Å
O ×4 at 0.2327 0.6378 0.0475; neighbours 2 P at 1.59 Å
O ×4 at 0.9019 0.6249 0.5818; neighbours 1 P at 1.48 Å, 1 Mn at 2.14 Å, 1 Li at 2.16 Å
O ×4 at 0.4035 0.6082 0.6346; neighbours 1 P at 1.48 Å, 1 Mn at 2.12 Å, 1 Li at 2.12 Å
O ×4 at 0.1279 0.6240 0.3166; neighbours 1 P at 1.49 Å, 1 Mn at 2.21 Å, 1 Li at 2.22 Å
O ×4 at 0.6974 0.5892 0.8455; neighbours 1 P at 1.49 Å, 1 Li at 2.09 Å, 1 Mn at 2.13 Å
O ×4 at 0.1378 0.5334 0.7368; neighbours 2 P at 1.59 Å
Volume 158.3 Å³ per formula unit, formation energy −3403 kJ/mol

Relaxed crystal structure (±0.05 eV/atom)

VH3C4O6
Space group P2_1/c (No. 14), 56 atoms in the conventional cell
Cell: a = 7.525 Å, b = 8.390 Å, c = 8.985 Å, β = 96.31 °
V ×4 at 0.6433 0.4412 0.6189; neighbours 6 O at 1.96–2.06 Å
H ×4 at 0.9105 0.2312 0.6350; neighbours 1 O at 0.98 Å
H ×4 at 0.6213 0.1246 0.8347; neighbours 1 O at 0.97 Å
H ×4 at 0.9785 0.4025 0.6905; neighbours 1 O at 0.98 Å
C ×4 at 0.6952 0.5228 0.9365; neighbours 1 O at 1.26 Å, 2 C at 1.44–1.47 Å
C ×4 at 0.7252 0.7820 0.5748; neighbours 1 O at 1.25 Å, 2 C at 1.45–1.48 Å
C ×4 at 0.8064 0.5572 0.0772; neighbours 1 O at 1.23 Å, 2 C at 1.47 Å
C ×4 at 0.6020 0.6711 0.9463; neighbours 1 O at 1.26 Å, 2 C at 1.44–1.45 Å
O ×4 at 0.6845 0.4106 0.8433; neighbours 1 C at 1.26 Å, 1 V at 2.02 Å
O ×4 at 0.5371 0.2248 0.6286; neighbours 1 C at 1.26 Å, 1 V at 1.99 Å
O ×4 at 0.5999 0.0370 0.9007; neighbours 1 H at 0.97 Å, 2 V at 1.96–1.99 Å
O ×4 at 0.7582 0.6592 0.6518; neighbours 1 C at 1.25 Å, 1 V at 2.03 Å
O ×4 at 0.8948 0.3459 0.6168; neighbours 2 H at 0.98 Å, 1 V at 2.06 Å
O ×4 at 0.9162 0.0170 0.6629; neighbours 1 C at 1.23 Å
Volume 141.0 Å³ per formula unit, formation energy −1.078 eV/atom